Relaxed crystal structure (calculated, machine-learned potential, ±1.2 kcal/mol per atom)

### H2SeO4
Space group P2_12_12_1 (No. 19), 28 atoms in the conventional cell
Cell: a = 4.598 Å, b = 8.110 Å, c = 8.303 Å
H ×4 at 0.6980 0.2758 0.2985; neighbours 1 O at 1.00 Å
H ×4 at 0.2522 0.5432 0.5014; neighbours 1 O at 1.00 Å
Se ×4 at 0.6882 0.5400 0.3821; neighbours 4 O at 1.60–1.69 Å
O ×4 at 0.3446 0.1417 0.6651; neighbours 1 H at 1.00 Å, 1 Se at 1.69 Å
O ×4 at 0.4692 0.1208 0.2707; neighbours 1 Se at 1.60 Å
O ×4 at 0.0523 0.1422 0.0363; neighbours 1 Se at 1.60 Å
O ×4 at 0.0624 0.5188 0.0200; neighbours 1 H at 1.00 Å, 1 Se at 1.69 Å
Volume 77.4 Å³ per formula unit, formation energy -135 kcal/mol

Relaxed crystal structure (±3 kJ/mol per atom)

Cs2MoO8
Space group P2_1/c (No. 14), 44 atoms in the conventional cell
Cell: a = 7.000 Å, b = 8.893 Å, c = 13.764 Å, β = 116.89 °
Cs ×4 at 0.6573 0.8147 0.9068
Cs ×4 at 0.9894 0.9802 0.7312
Mo ×4 at 0.6823 0.2814 0.9157
O ×4 at 0.7055 0.1367 0.8149
O ×4 at 0.7927 0.4851 0.9238
O ×4 at 0.8622 0.2391 0.5733
O ×4 at 0.4370 0.3535 0.9334
O ×4 at 0.9150 0.2057 0.8869
O ×4 at 0.3741 0.2366 0.8477
O ×4 at 0.7311 0.3750 0.5254
O ×4 at 0.6320 0.4456 0.8124
Volume 191.1 Å³ per formula unit, formation energy −1276 kJ/mol